Relaxed crystal structures (computed, ±1.5 kcal/mol per atom)

Be2U4C5
Space group C2/m (No. 12), 22 atoms in the conventional cell
Cell: a = 4.998 Å, b = 11.637 Å, c = 4.992 Å, β = 92.30 °
U ×8 at 0.7424 0.1419 0.7444
Be ×4 at 0.7571 0.5000 0.7410
C ×8 at 0.7267 0.3410 0.7698
C ×2 at 0.5000 0.0000 0.5000
Volume 145.0 Å³ per formula unit, formation energy -75 kcal/mol

CaBe13
Space group Fm-3c (No. 226), 112 atoms in the conventional cell
Cell: a = 10.238 Å
Ca ×8 at 0.7500 0.2500 0.2500
Be ×8 at 0.5000 0.5000 0.0000
Be ×96 at 0.1117 0.8233 0.0000
Volume 134.1 Å³ per formula unit, formation energy -29 kcal/mol
Same arrangement of atoms: Be13Zr, Be13Tb, Be13Ce, Be13Pr

Cs2Ca2Be3F12
Space group P2_13 (No. 198), 76 atoms in the conventional cell
Cell: a = 10.605 Å
Cs ×4 at 0.9373 0.5627 0.4373
Cs ×4 at 0.2068 0.7068 0.7932
Ca ×4 at 0.9192 0.4192 0.0808
Ca ×4 at 0.3421 0.6579 0.1579
Be ×12 at 0.7383 0.1243 0.0303
F ×12 at 0.4869 0.1807 0.7448
F ×12 at 0.8321 0.2477 0.4217
F ×12 at 0.7072 0.9776 0.4414
F ×12 at 0.9947 0.6012 0.1541
Volume 298.1 Å³ per formula unit, formation energy -1636 kcal/mol
Same arrangement of atoms: Cs2Be3Mn2F12, Rb2Fe2S3O12, Cs2Ca2S3O12, Rb2Co2S3O12

CaBeEu2O5
Space group Pna2_1 (No. 33), 36 atoms in the conventional cell
Cell: a = 9.274 Å, b = 6.356 Å, c = 7.029 Å
Ca ×4 at 0.1758 0.5806 0.9811
Eu ×4 at 0.0231 0.0969 0.7464
Eu ×4 at 0.6723 0.9269 0.5271
Be ×4 at 0.8963 0.6932 0.7483
O ×4 at 0.4897 0.0220 0.7501
O ×4 at 0.7208 0.6392 0.7483
O ×4 at 0.7753 0.1671 0.7485
O ×4 at 0.5715 0.3162 0.0554
O ×4 at 0.0723 0.1924 0.4447
Volume 103.6 Å³ per formula unit, formation energy -692 kcal/mol

NaCaBeSi2O6F
Space group P2_12_12_1 (No. 19), 48 atoms in the conventional cell
Cell: a = 7.356 Å, b = 7.380 Å, c = 9.917 Å
Na ×4 at 0.1054 0.6846 0.7552
Ca ×4 at 0.0780 0.6451 0.2394
Be ×4 at 0.1210 0.3589 0.4674
Si ×4 at 0.4018 0.6420 0.4757
Si ×4 at 0.7653 0.4910 0.4998
O ×4 at 0.3542 0.8428 0.4095
O ×4 at 0.9219 0.4122 0.4031
O ×4 at 0.6015 0.5864 0.4108
O ×4 at 0.8220 0.6620 0.0947
O ×4 at 0.7565 0.9923 0.5903
O ×4 at 0.4097 0.6454 0.6354
F ×4 at 0.8763 0.8516 0.8739
Volume 134.6 Å³ per formula unit, formation energy -908 kcal/mol

CaBeGe
Space group P-6m2 (No. 187), 3 atoms in the conventional cell
Cell: a = 3.946 Å, c = 4.310 Å
Ca ×1 at 0.0000 0.0000 0.0000
Be ×1 at 0.6667 0.3333 0.5000
Ge ×1 at 0.3333 0.6667 0.5000
Volume 58.1 Å³ per formula unit, formation energy -31 kcal/mol
Same arrangement of atoms: SrAlGa, SrAlGe, EuGaSi

Relaxed crystal structure (±0.05 eV/atom)

### Ca6Be4MnHSi6O24
Space group Pnma (No. 62), 168 atoms in the conventional cell
Cell: a = 9.791 Å, b = 13.776 Å, c = 13.513 Å
Ca ×8 at 0.4985 0.1139 0.8899; neighbours 8 O at 2.41–2.59 Å
Ca ×8 at 0.0089 0.1124 0.1838; neighbours 8 O at 2.31–2.99 Å
Ca ×8 at 0.9996 0.1076 0.9092; neighbours 8 O at 2.40–2.89 Å
Mn ×4 at 0.4996 0.2500 0.1041; neighbours 6 O at 2.09–2.30 Å
Be ×8 at 0.7371 0.0850 0.0982; neighbours 4 O at 1.61–1.69 Å
Be ×4 at 0.7625 0.7500 0.9616; neighbours 4 O at 1.60–1.67 Å
Be ×4 at 0.7607 0.2500 0.7730; neighbours 4 O at 1.62–1.70 Å
Si ×4 at 0.7287 0.2500 0.2426; neighbours 4 O at 1.61–1.65 Å
Si ×4 at 0.7836 0.2500 0.9833; neighbours 4 O at 1.63 Å
Si ×8 at 0.7145 0.9508 0.9510; neighbours 4 O at 1.60–1.65 Å
Si ×8 at 0.7324 0.0472 0.7514; neighbours 4 O at 1.60–1.66 Å
H ×4 at 0.6821 0.2500 0.6116; neighbours 1 O at 0.96 Å
O ×8 at 0.6579 0.9834 0.8408; neighbours 2 Si at 1.65 Å, 2 Ca at 2.47–2.99 Å
O ×8 at 0.8950 0.0441 0.7582; neighbours 1 Si at 1.60 Å, 3 Ca at 2.44–2.48 Å
O ×8 at 0.6692 0.9960 0.6538; neighbours 1 Si at 1.62 Å, 1 Be at 1.63 Å, 2 Ca at 2.33–2.42 Å
O ×8 at 0.6654 0.1542 0.7610; neighbours 1 Si at 1.62 Å, 1 Be at 1.62 Å, 2 Ca at 2.45–2.89 Å
O ×8 at 0.6370 0.0250 0.0260; neighbours 1 Be at 1.61 Å, 1 Si at 1.63 Å, 2 Ca at 2.59 Å
O ×8 at 0.6531 0.8422 0.9709; neighbours 1 Si at 1.63 Å, 1 Be at 1.67 Å, 1 Mn at 2.21 Å, 1 Ca at 2.47 Å
O ×8 at 0.8776 0.9530 0.9504; neighbours 1 Si at 1.60 Å, 3 Ca at 2.31–2.51 Å
O ×8 at 0.6613 0.1568 0.1834; neighbours 1 Si at 1.65 Å, 1 Be at 1.69 Å, 1 Mn at 2.30 Å, 1 Ca at 2.41 Å
O ×8 at 0.8431 0.1540 0.0389; neighbours 1 Be at 1.62 Å, 1 Si at 1.63 Å, 2 Ca at 2.41–2.61 Å
O ×4 at 0.6177 0.2500 0.9750; neighbours 1 Si at 1.63 Å, 1 Mn at 2.09 Å, 2 Ca at 2.49 Å
O ×4 at 0.6597 0.2500 0.3530; neighbours 1 Si at 1.64 Å, 1 Be at 1.65 Å, 2 Ca at 2.45 Å
O ×4 at 0.8928 0.2500 0.2529; neighbours 1 Si at 1.61 Å, 1 Mn at 2.20 Å, 2 Ca at 2.40 Å
O ×4 at 0.8518 0.2500 0.8729; neighbours 1 Be at 1.62 Å, 1 Si at 1.63 Å, 2 Ca at 2.49 Å
O ×4 at 0.8694 0.7500 0.0509; neighbours 1 H at 0.96 Å, 1 Be at 1.60 Å, 2 Ca at 2.40 Å
O ×4 at 0.6220 0.7500 0.1806; neighbours 1 Be at 1.70 Å, 2 Ca at 2.41 Å
Volume 455.7 Å³ per formula unit, formation energy −3.171 eV/atom